# Relaxed crystal structures (calculated, ±0.05 eV/atom)

### CrHPO5
Space group P-1 (No. 2), 16 atoms in the conventional cell
Cell: a = 5.070 Å, b = 5.120 Å, c = 7.046 Å, α = 107.96 °, β = 105.62 °, γ = 100.73 °
Cr ×1; neighbours 6 O at 1.85–1.95 Å
Cr ×1; neighbours 6 O at 1.87–1.91 Å
P ×2; neighbours 4 O at 1.52–1.55 Å
H ×2; neighbours 1 O at 0.98 Å
O ×2; neighbours 1 H at 0.98 Å, 2 Cr at 1.87–1.95 Å
O ×2; neighbours 1 P at 1.55 Å, 1 Cr at 1.89 Å
O ×2; neighbours 1 P at 1.54 Å, 1 Cr at 1.85 Å
O ×2; neighbours 1 P at 1.52 Å, 1 Cr at 1.91 Å
O ×2; neighbours 1 P at 1.53 Å, 1 Cr at 1.89 Å
Volume 80.1 Å³ per formula unit, formation energy -2.012 eV/atom

### BiSeClO3
Space group P2_12_12_1 (No. 19), 24 atoms in the conventional cell
Cell: a = 6.323 Å, b = 7.921 Å, c = 8.604 Å
Bi ×4; neighbours 5 O at 2.16–2.68 Å, 2 Cl at 2.69–3.01 Å
Se ×4; neighbours 3 O at 1.70–1.72 Å
Cl ×4; neighbours 2 Bi at 2.69–3.01 Å
O ×4; neighbours 1 Se at 1.70 Å, 2 Bi at 2.42–2.48 Å
O ×4; neighbours 1 Se at 1.72 Å, 2 Bi at 2.30–2.68 Å
O ×4; neighbours 1 Se at 1.70 Å, 1 Bi at 2.16 Å
Volume 107.7 Å³ per formula unit, formation energy -1.071 eV/atom

### NaSrGaF6
Space group P2_12_12_1 (No. 19), 36 atoms in the conventional cell
Cell: a = 5.339 Å, b = 9.181 Å, c = 10.231 Å
Na ×4; neighbours 6 F at 2.22–2.35 Å
Sr ×4; neighbours 8 F at 2.37–3.20 Å
Ga ×4; neighbours 6 F at 1.87–1.91 Å
F ×4; neighbours 1 Ga at 1.91 Å, 2 Na at 2.22–2.35 Å, 1 Sr at 2.69 Å
F ×4; neighbours 1 Ga at 1.88 Å, 1 Na at 2.35 Å, 1 Sr at 2.37 Å
F ×4; neighbours 1 Ga at 1.90 Å, 2 Sr at 2.50–2.57 Å
F ×4; neighbours 1 Ga at 1.88 Å, 1 Na at 2.28 Å, 1 Sr at 2.38 Å
F ×4; neighbours 1 Ga at 1.87 Å, 1 Na at 2.22 Å, 1 Sr at 2.45 Å
F ×4; neighbours 1 Ga at 1.88 Å, 1 Na at 2.26 Å, 2 Sr at 2.46–3.20 Å
Volume 125.4 Å³ per formula unit, formation energy -3.443 eV/atom

* * *

# CrH polymorphs (±1.3 kJ/mol)

a) P6_3mc, 15.4 Å³ per formula unit, relative energy 32.6 kJ/mol
   Cr: 4 H at 1.70–1.72 Å
   H: 4 Cr at 1.70–1.72 Å

b) Fm-3m, 13.9 Å³ per formula unit, relative energy 6.8 kJ/mol
   Cr: 6 H at 1.91 Å
   H: 6 Cr at 1.91 Å

c) P6_3/mmc, 13.8 Å³ per formula unit, relative energy 0.0 kJ/mol
   Cr: 6 H at 1.90 Å
   H: 6 Cr at 1.90 Å

* * *

# LiCrH2PO5 polymorphs (±6 kJ/mol)

1) P2_1/c, 97.0 Å³ per formula unit, relative energy 16.2 kJ/mol
   Li: 4 O at 1.95–2.14 Å
   Cr: 5 O at 2.01–2.38 Å
   P: 4 O at 1.50–1.59 Å
   H: 1 O at 0.97 Å
   O: 0 to 1 P at 1.50–1.59 Å, 0 to 2 Cr at 2.01–2.38 Å, 0 to 2 Li at 1.95–2.14 Å, 0 to 2 H at 0.97 Å
2) Pna2_1, 103.2 Å³ per formula unit, relative energy 7.2 kJ/mol
   Li: 4 O at 1.91–1.97 Å
   Cr: 5 O at 2.04–2.20 Å
   P: 4 O at 1.51–1.57 Å
   H: 1 O at 0.97 Å
   O: 0 to 2 H at 0.97 Å, 0 to 1 Li at 1.91–1.97 Å, 0 to 1 P at 1.51–1.57 Å, 0 to 2 Cr at 2.04–2.20 Å
3) Pca2_1, 105.3 Å³ per formula unit, relative energy 0.0 kJ/mol
   Li: 4 O at 1.86–1.96 Å
   Cr: 5 O at 2.00–2.36 Å
   P: 4 O at 1.52–1.57 Å
   H: 1 O at 0.97 Å
   O: 0 to 2 H at 0.97 Å, 0 to 1 Li at 1.86–1.96 Å, 0 to 1 P at 1.52–1.57 Å, 0 to 2 Cr at 2.00–2.36 Å

* * *

# CrH16P2N3O10 polymorphs (±7 meV/atom)

1) P2_1/c, 294.6 Å³ per formula unit, relative energy 373 meV/atom
   Cr: 3 N at 1.80–2.10 Å, 3 O at 1.95–2.05 Å
   P: 3 to 4 O at 1.54–1.79 Å
   H: 0 to 1 O at 0.97–1.02 Å, 0 to 1 N at 1.01 Å
   N: 2 to 3 H at 1.01 Å, 1 Cr at 1.80–2.10 Å
   O: 0 to 1 P at 1.54–1.79 Å, 0 to 1 Cr at 1.95–2.05 Å, 0 to 2 H at 0.97–1.02 Å, 0 to 1 O at 1.55 Å
2) P2_1/c, 288.4 Å³ per formula unit, relative energy 0 meV/atom
   Cr: 3 O at 1.96–1.98 Å, 3 N at 2.07 Å
   P: 4 O at 1.49–1.63 Å
   H: 0 to 1 O at 0.97–1.02 Å, 0 to 1 N at 1.02 Å
   N: 3 H at 1.02 Å, 1 Cr at 2.07 Å
   O: 0 to 2 P at 1.49–1.63 Å, 0 to 1 Cr at 1.96–1.98 Å, 0 to 2 H at 0.97–1.02 Å

* * *

# Li3Cr2HP4O14 polymorphs (±4 kcal/mol)

a) P1, 271.0 Å³ per formula unit, relative energy 5.3 kcal/mol; a = 4.912 Å, b = 4.986 Å, c = 12.548 Å, α = 85.9 °, β = 82.9 °, γ = 62.7 °
   Li: 4 to 6 O at 1.88–2.28 Å
   Cr: 5 O at 2.00–2.44 Å
   P: 4 O at 1.49–1.64 Å
   H: 1 O at 1.06 Å
   O: 1 to 2 P at 1.49–1.64 Å, 0 to 1 Cr at 2.00–2.44 Å, 0 to 2 Li at 1.88–2.28 Å, 0 to 1 H at 1.06 Å
b) P1, 302.7 Å³ per formula unit, relative energy 0.0 kcal/mol; a = 5.063 Å, b = 5.140 Å, c = 13.437 Å, α = 79.4 °, β = 80.3 °, γ = 62.2 °
   Li: 4 to 6 O at 1.86–2.39 Å
   Cr: 4 O at 2.00–2.02 Å
   P: 4 O at 1.49–1.65 Å
   H: 1 O at 1.05 Å
   O: 1 to 2 P at 1.49–1.65 Å, 0 to 1 Cr at 2.00–2.02 Å, 0 to 2 Li at 1.86–2.39 Å, 0 to 1 H at 1.05 Å

* * *

# Li2Cr2H4O9 polymorphs (±3 kcal/mol)

1) P1, 203.4 Å³ per formula unit, energy above the lowest 11.0 kcal/mol; a = 6.808 Å, b = 7.293 Å, c = 9.273 Å, α = 86.3 °, β = 84.5 °, γ = 62.6 °
   Li: 4 O at 1.87–2.03 Å
   Cr: 4 O at 1.60–1.80 Å
   H: 1 O at 0.97 Å
   O: 0 to 2 Cr at 1.60–1.80 Å, 0 to 2 Li at 1.87–2.03 Å, 0 to 2 H at 0.97 Å

2) C2/c, 180.2 Å³ per formula unit, energy above the lowest 0.0 kcal/mol; a = 7.445 Å, b = 7.706 Å, c = 12.649 Å, β = 96.7 °
   Li: 5 to 6 O at 1.98–2.20 Å
   Cr: 4 O at 1.60–1.79 Å
   H: 1 O at 0.97 Å
   O: 0 to 2 Cr at 1.60–1.79 Å, 1 to 2 Li at 1.98–2.20 Å, 0 to 2 H at 0.97 Å

* * *

# CrH12N3O3F6 polymorphs (±4 kcal/mol)

a) P-1, 193.2 Å³ per formula unit, relative energy 0.0 kcal/mol; a = 6.472 Å, b = 6.853 Å, c = 9.300 Å, α = 86.6 °, β = 83.7 °, γ = 70.5 °
   Cr: 6 F at 1.89–1.92 Å
   H: 0 to 1 N at 1.02–1.04 Å, 0 to 1 O at 0.99 Å
   N: 3 H at 1.02–1.04 Å, 1 O at 1.40 Å
   O: 1 H at 0.99 Å, 1 N at 1.40 Å
   F: 1 Cr at 1.89–1.92 Å

b) P-1, 200.5 Å³ per formula unit, relative energy 8.3 kcal/mol; a = 6.916 Å, b = 6.958 Å, c = 9.015 Å, α = 81.9 °, β = 86.8 °, γ = 69.0 °
   Cr: 6 F at 1.89–1.93 Å
   H: 0 to 1 N at 1.02–1.04 Å, 0 to 1 O at 0.98 Å
   N: 3 H at 1.02–1.04 Å, 1 O at 1.40 Å
   O: 1 H at 0.98 Å, 1 N at 1.40 Å
   F: 1 Cr at 1.89–1.93 Å

* * *

# Relaxed crystal structures (±0.05 eV/atom)

### CrH16P2N3O10
Space group P2_1/c (No. 14), 128 atoms in the conventional cell
Cell: a = 7.145 Å, b = 10.406 Å, c = 16.732 Å, β = 108.72 °
Cr ×4 at 0.3746 0.2690 0.0867; neighbours 3 N at 1.80–2.10 Å, 3 O at 1.95–2.05 Å
P ×4 at 0.6257 0.2263 0.9497; neighbours 3 O at 1.56–1.67 Å
P ×4 at 0.7143 0.4599 0.2015; neighbours 4 O at 1.54–1.79 Å
H ×4 at 0.2378 0.6687 0.8883; neighbours 1 O at 1.00 Å
H ×4 at 0.2251 0.0481 0.0127; neighbours 1 O at 0.99 Å
H ×4 at 0.1791 0.1569 0.9433; neighbours 1 O at 1.00 Å
H ×4 at 0.2104 0.3330 0.1904; neighbours 1 N at 1.02 Å
H ×4 at 0.1181 0.1886 0.1526; neighbours 1 N at 1.02 Å
H ×4 at 0.9227 0.1367 0.0005; neighbours 1 O at 0.98 Å
H ×4 at 0.4622 0.0557 0.1611; neighbours 1 N at 1.02 Å
H ×4 at 0.6147 0.0899 0.1093; neighbours 1 N at 1.02 Å
H ×4 at 0.7308 0.1409 0.2421; neighbours 1 O at 1.00 Å
H ×4 at 0.2410 0.4938 0.0212; neighbours 1 N at 1.02 Å
H ×4 at 0.2535 0.4015 0.9437; neighbours 1 N at 1.01 Å
H ×4 at 0.0653 0.3875 0.9789; neighbours 1 N at 1.02 Å
H ×4 at 0.3062 0.1742 0.8508; neighbours 1 O at 0.97 Å
H ×4 at 0.1028 0.0980 0.8172; neighbours 1 O at 0.98 Å
H ×4 at 0.9396 0.1967 0.2949; neighbours 1 O at 0.97 Å
H ×4 at 0.7854 0.1611 0.3763; neighbours 1 O at 1.02 Å
N ×4 at 0.2103 0.2617 0.1488; neighbours 2 H at 1.02 Å, 1 Cr at 1.80 Å
N ×4 at 0.5442 0.1278 0.1479; neighbours 2 H at 1.02 Å, 1 Cr at 1.97 Å
N ×4 at 0.2137 0.4033 0.9967; neighbours 3 H at 1.01 Å, 1 Cr at 2.10 Å
O ×4 at 0.5777 0.2862 0.0266; neighbours 1 P at 1.56 Å, 1 Cr at 2.02 Å
O ×4 at 0.7880 0.1122 0.9961; neighbours 1 H at 0.98 Å, 1 P at 1.67 Å
O ×4 at 0.7796 0.3304 0.9362; neighbours 1 H at 1.02 Å, 1 P at 1.61 Å
O ×4 at 0.8489 0.3729 0.1642; neighbours 1 H at 1.00 Å, 1 P at 1.59 Å
O ×4 at 0.5008 0.4141 0.1575; neighbours 1 P at 1.54 Å, 1 Cr at 1.95 Å
O ×4 at 0.7539 0.4325 0.3001; neighbours 1 O at 1.55 Å, 1 P at 1.61 Å
O ×4 at 0.9159 0.5215 0.2865; neighbours 1 O at 1.55 Å, 1 P at 1.79 Å
O ×4 at 0.1954 0.1407 0.0039; neighbours 2 H at 0.99 Å, 1 Cr at 2.05 Å
O ×4 at 0.1661 0.1772 0.8447; neighbours 2 H at 0.97 Å
O ×4 at 0.8402 0.1353 0.2974; neighbours 2 H at 0.97–1.00 Å
Volume 294.6 Å³ per formula unit, formation energy -0.891 eV/atom

---

### MgRh2Sb
Space group Fm-3m (No. 225), 16 atoms in the conventional cell
Cell: a = 6.265 Å
Mg ×4 at 0.5000 0.0000 0.0000; neighbours 8 Rh at 2.71 Å, 6 Sb at 3.13 Å
Sb ×4 at 0.0000 0.0000 0.0000; neighbours 8 Rh at 2.71 Å, 6 Mg at 3.13 Å
Rh ×8 at 0.2500 0.2500 0.2500; neighbours 4 Sb at 2.71 Å, 4 Mg at 2.71 Å, 6 Rh at 3.13 Å
Volume 61.5 Å³ per formula unit, formation energy -0.553 eV/atom
Same arrangement of atoms: Ti2MnFe, TiNbRe2, MgAu2Zn, MgTmCd2

---

### Li2Cr3P5O18
Space group C2/c (No. 15), 112 atoms in the conventional cell
Cell: a = 25.455 Å, b = 4.706 Å, c = 12.286 Å, β = 91.73 °
Li ×8 at 0.1630 0.6408 0.3694; neighbours 3 O at 1.98–2.10 Å
Cr ×8 at 0.1981 0.0512 0.1197; neighbours 5 O at 1.85–2.01 Å
Cr ×4 at 0.5000 0.0000 0.0000; neighbours 6 O at 1.91–2.03 Å
P ×8 at 0.0690 0.9963 0.0913; neighbours 4 O at 1.50–1.61 Å
P ×8 at 0.2267 0.0650 0.3719; neighbours 4 O at 1.53 Å
P ×4 at 0.0000 0.2668 0.2500; neighbours 4 O at 1.50–1.58 Å
O ×8 at 0.0233 0.4247 0.3458; neighbours 1 P at 1.50 Å, 1 Cr at 2.03 Å
O ×8 at 0.0444 0.8282 0.5013; neighbours 1 P at 1.50 Å, 1 Cr at 1.91 Å
O ×8 at 0.0426 0.0553 0.2063; neighbours 2 P at 1.58–1.61 Å
O ×8 at 0.0630 0.6843 0.0679; neighbours 1 P at 1.50 Å, 1 Cr at 1.99 Å
O ×8 at 0.1255 0.0791 0.1163; neighbours 1 P at 1.51 Å, 1 Cr at 1.85 Å
O ×8 at 0.1950 0.9381 0.4636; neighbours 1 P at 1.53 Å, 1 Cr at 1.92 Å, 1 Li at 1.98 Å
O ×8 at 0.1947 0.9624 0.2723; neighbours 1 P at 1.53 Å, 1 Cr at 1.93 Å, 1 Li at 2.10 Å
O ×8 at 0.2165 0.4531 0.1279; neighbours 1 P at 1.54 Å, 1 Cr at 1.95 Å
O ×8 at 0.2289 0.3908 0.3795; neighbours 1 P at 1.54 Å, 1 Cr at 2.01 Å, 1 Li at 2.05 Å
Volume 367.8 Å³ per formula unit, formation energy -2.422 eV/atom

---

### Na2CS3
Space group C2/c (No. 15), 24 atoms in the conventional cell
Cell: a = 9.967 Å, b = 6.270 Å, c = 8.410 Å, β = 107.68 °
Na ×8 at 0.3673 0.1970 0.8897; neighbours 6 S at 2.83–3.06 Å
C ×4 at 0.5000 0.5835 0.7500; neighbours 3 S at 1.72 Å
S ×4 at 0.5000 0.8582 0.7500; neighbours 1 C at 1.72 Å, 4 Na at 2.93 Å
S ×8 at 0.1320 0.9452 0.8915; neighbours 1 C at 1.72 Å, 4 Na at 2.83–3.06 Å
Volume 125.2 Å³ per formula unit, formation energy -0.607 eV/atom

---

### Li7Co5O12
Space group P2/m (No. 10), 24 atoms in the conventional cell
Cell: a = 5.684 Å, b = 2.802 Å, c = 12.197 Å, β = 102.70 °
Li ×2 at 0.8182 0.0000 0.1572; neighbours 6 O at 2.03–2.18 Å
Li ×1 at 0.0000 0.5000 0.0000; neighbours 6 O at 1.99–2.07 Å
Li ×2 at 0.6672 0.5000 0.3327; neighbours 6 O at 1.96–2.10 Å
Li ×1 at 0.5000 0.0000 0.5000; neighbours 6 O at 2.07 Å
Li ×1 at 0.5000 0.5000 0.0000; neighbours 6 O at 2.01 Å
Co ×2 at 0.3342 0.0000 0.1625; neighbours 6 O at 1.77–1.95 Å
Co ×2 at 0.8338 0.5000 0.6671; neighbours 6 O at 1.90–1.91 Å
Co ×1 at 0.0000 0.0000 0.5000; neighbours 6 O at 1.91 Å
O ×2 at 0.1088 0.5000 0.1737; neighbours 3 Co at 1.90–1.92 Å, 3 Li at 2.07–2.14 Å
O ×2 at 0.2543 0.0000 0.0135; neighbours 1 Co at 1.77 Å, 5 Li at 1.99–2.03 Å
O ×2 at 0.9417 0.0000 0.3398; neighbours 3 Co at 1.91 Å, 3 Li at 2.08–2.18 Å
O ×2 at 0.7743 0.5000 0.5064; neighbours 3 Co at 1.91 Å, 3 Li at 2.07 Å
O ×2 at 0.6097 0.0000 0.6738; neighbours 3 Co at 1.91–1.95 Å, 3 Li at 2.07–2.10 Å
O ×2 at 0.4421 0.5000 0.8317; neighbours 2 Co at 1.88 Å, 4 Li at 1.96–2.06 Å
Volume 189.5 Å³ per formula unit, formation energy -1.722 eV/atom

---

### TbZn3P3
Space group P6_3/mmc (No. 194), 14 atoms in the conventional cell
Cell: a = 3.983 Å, c = 19.775 Å
Tb ×2 at 0.0000 0.0000 0.5000; neighbours 6 P at 2.83 Å, 6 Zn at 3.43 Å, 6 Tb at 3.98 Å
Zn ×2 at 0.6667 0.3333 0.2500; neighbours 3 P at 2.30 Å
Zn ×4 at 0.6667 0.3333 0.6287; neighbours 4 P at 2.40–2.47 Å, 3 Tb at 3.43 Å
P ×4 at 0.6667 0.3333 0.0837; neighbours 3 Zn at 2.47 Å, 3 Tb at 2.83 Å
P ×2 at 0.6667 0.3333 0.7500; neighbours 5 Zn at 2.30–2.40 Å
Volume 135.9 Å³ per formula unit, formation energy -0.724 eV/atom
Same arrangement of atoms: YZn3P3, PrZn3P3, LaZn3P3, DyZn3P3